# Relaxed crystal structures (computed, ±0.03 eV per atom)

### Ba2MgSmSbO6
Space group P1 (No. 1), 11 atoms in the conventional cell
Cell: a = 5.908 Å, b = 6.615 Å, c = 6.811 Å, α = 62.51 °, β = 69.86 °, γ = 73.36 °
Ba ×1 at 0.0470 0.2670 0.4117; neighbours 5 O at 2.59–2.73 Å
Ba ×1 at 0.7660 0.6064 0.8348; neighbours 5 O at 2.53–2.78 Å
Sm ×1 at 0.9143 0.9694 0.1175; neighbours 6 O at 2.29–2.42 Å
Mg ×1 at 0.4218 0.1410 0.9574; neighbours 4 O at 1.90–2.11 Å
Sb ×1 at 0.4011 0.7072 0.3640; neighbours 4 O at 1.98–2.19 Å
O ×1 at 0.7722 0.6375 0.2096; neighbours 1 Sb at 2.10 Å, 1 Sm at 2.31 Å, 2 Ba at 2.59–2.67 Å
O ×1 at 0.7470 0.2038 0.8089; neighbours 1 Mg at 1.90 Å, 1 Sm at 2.31 Å, 2 Ba at 2.59–2.78 Å
O ×1 at 0.3444 0.8160 0.0544; neighbours 1 Sb at 2.01 Å, 1 Mg at 2.08 Å, 1 Sm at 2.42 Å, 1 Ba at 2.78 Å
O ×1 at 0.0173 0.8553 0.4536; neighbours 1 Sb at 2.19 Å, 1 Sm at 2.30 Å, 2 Ba at 2.54–2.65 Å
O ×1 at 0.0904 0.2852 0.0009; neighbours 1 Mg at 1.90 Å, 1 Sm at 2.29 Å, 2 Ba at 2.53–2.67 Å
O ×1 at 0.4785 0.0112 0.2871; neighbours 1 Sb at 1.98 Å, 1 Mg at 2.11 Å, 1 Sm at 2.42 Å, 1 Ba at 2.73 Å
Volume 219.1 Å³ per formula unit, formation energy -30.15 eV per formula unit

---

### Ba2MgTbSbO6
Space group P1 (No. 1), 11 atoms in the conventional cell
Cell: a = 6.237 Å, b = 6.250 Å, c = 6.476 Å, α = 67.19 °, β = 70.92 °, γ = 60.81 °
Ba ×1 at 0.6890 0.6656 0.9870; neighbours 6 O at 2.48–3.35 Å
Ba ×1 at 0.3159 0.2378 0.2415; neighbours 6 O at 2.56–3.62 Å
Tb ×1 at 0.0135 0.0308 0.9139; neighbours 6 O at 2.19–2.51 Å
Mg ×1 at 0.9701 0.8756 0.3756; neighbours 4 O at 1.96–2.04 Å
Sb ×1 at 0.4363 0.4641 0.5910; neighbours 3 O at 1.94–2.05 Å
O ×1 at 0.6155 0.3351 0.8387; neighbours 1 Sb at 1.94 Å, 1 Tb at 2.34 Å, 2 Ba at 2.71–2.86 Å
O ×1 at 0.7463 0.8654 0.2297; neighbours 1 Mg at 1.96 Å, 1 Tb at 2.42 Å, 2 Ba at 2.55 Å
O ×1 at 0.2911 0.2125 0.6955; neighbours 1 Sb at 1.98 Å, 1 Tb at 2.32 Å, 2 Ba at 2.84–3.35 Å
O ×1 at 0.1089 0.7617 0.6634; neighbours 1 Mg at 2.04 Å, 1 Sb at 2.05 Å, 1 Tb at 2.51 Å, 2 Ba at 2.93–3.62 Å
O ×1 at 0.2540 0.7115 0.1516; neighbours 1 Mg at 2.00 Å, 1 Tb at 2.19 Å, 2 Ba at 2.48–2.64 Å
O ×1 at 0.9448 0.2149 0.1766; neighbours 1 Mg at 1.97 Å, 1 Tb at 2.23 Å, 2 Ba at 2.49–2.56 Å
Volume 200.2 Å³ per formula unit, formation energy -29.61 eV per formula unit

---

### Ba2MgYbSbO6
Space group P1 (No. 1), 11 atoms in the conventional cell
Cell: a = 5.600 Å, b = 6.654 Å, c = 6.910 Å, α = 62.88 °, β = 69.81 °, γ = 68.33 °
Ba ×1 at 0.7151 0.8677 0.6555; neighbours 7 O at 2.56–3.59 Å
Ba ×1 at 0.3117 0.2932 0.0427; neighbours 6 O at 2.63–3.04 Å
Yb ×1 at 0.5516 0.4981 0.4474; neighbours 5 O at 2.10–2.28 Å
Mg ×1 at 0.0449 0.3272 0.5670; neighbours 4 O at 1.91–2.06 Å
Sb ×1 at 0.0084 0.8750 0.0912; neighbours 3 O at 1.91–1.97 Å
O ×1 at 0.1968 0.5931 0.3047; neighbours 1 Sb at 1.97 Å, 1 Mg at 2.06 Å, 1 Yb at 2.28 Å, 2 Ba at 3.04–3.52 Å
O ×1 at 0.3491 0.2294 0.6839; neighbours 1 Mg at 1.91 Å, 1 Yb at 2.17 Å, 2 Ba at 2.56–2.63 Å
O ×1 at 0.6461 0.8486 0.2383; neighbours 1 Sb at 1.96 Å, 1 Yb at 2.26 Å, 2 Ba at 2.85–3.10 Å
O ×1 at 0.0781 0.7514 0.8701; neighbours 1 Sb at 1.91 Å, 3 Ba at 2.61–3.59 Å
O ×1 at 0.6962 0.4650 0.7120; neighbours 1 Mg at 1.96 Å, 1 Yb at 2.14 Å, 2 Ba at 2.56–2.68 Å
O ×1 at 0.9021 0.2513 0.3874; neighbours 1 Mg at 2.00 Å, 1 Yb at 2.10 Å, 2 Ba at 2.67–2.71 Å
Volume 208.1 Å³ per formula unit, formation energy -30.08 eV per formula unit

---

### BaMg6SiO8
Space group P1 (No. 1), 16 atoms in the conventional cell
Cell: a = 4.202 Å, b = 4.203 Å, c = 10.938 Å, α = 92.71 °, β = 92.39 °, γ = 90.31 °
Ba ×1 at 0.5061 0.5112 0.0314; neighbours 6 O at 2.48–3.62 Å
Mg ×1 at 0.9908 0.9893 0.5215; neighbours 6 O at 2.10–2.31 Å
Mg ×1 at 0.4921 0.4907 0.5231; neighbours 6 O at 1.94–2.27 Å
Mg ×1 at 0.5094 0.0157 0.7197; neighbours 6 O at 1.97–2.19 Å
Mg ×1 at 0.4692 0.9687 0.3329; neighbours 5 O at 2.03–2.11 Å
Mg ×1 at 0.0143 0.5109 0.7197; neighbours 6 O at 1.97–2.19 Å
Mg ×1 at 0.9726 0.4648 0.3326; neighbours 5 O at 2.03–2.11 Å
Si ×1 at 0.9804 0.9845 0.9083; neighbours 3 O at 1.65–1.94 Å
O ×1 at 0.0204 0.0220 0.7335; neighbours 1 Si at 1.94 Å, 5 Mg at 2.07–2.31 Å
O ×1 at 0.9687 0.9643 0.3272; neighbours 5 Mg at 2.10–2.12 Å
O ×1 at 0.5106 0.5118 0.7007; neighbours 5 Mg at 1.94–2.12 Å, 1 Ba at 3.62 Å
O ×1 at 0.4704 0.4663 0.3156; neighbours 5 Mg at 2.11–2.27 Å, 1 Ba at 3.13 Å
O ×1 at 0.5906 0.0261 0.8982; neighbours 1 Si at 1.65 Å, 1 Mg at 1.97 Å, 2 Ba at 2.48–2.70 Å
O ×1 at 0.4906 0.9899 0.5187; neighbours 6 Mg at 2.03–2.19 Å
O ×1 at 0.0224 0.5947 0.8983; neighbours 1 Si at 1.65 Å, 1 Mg at 1.97 Å, 2 Ba at 2.49–2.69 Å
O ×1 at 0.9913 0.4891 0.5186; neighbours 6 Mg at 2.03–2.19 Å
Volume 192.8 Å³ per formula unit, formation energy -44.95 eV per formula unit